## Crystal structures (calculated, ±0.04 eV/atom)

### Na6V2C4AsO16
Space group P-1 (No. 2), 58 atoms in the conventional cell
Cell: a = 9.718 Å, b = 9.737 Å, c = 9.756 Å, α = 118.19 °, β = 119.38 °, γ = 91.95 °
Na ×2 at 0.2354 0.0797 0.6759; neighbours 8 O at 2.32–3.02 Å
Na ×2 at 0.6569 0.4078 0.2477; neighbours 6 O at 2.31–2.47 Å
Na ×2 at 0.9344 0.2651 0.3438; neighbours 6 O at 2.38–2.64 Å
Na ×2 at 0.4208 0.5920 0.1567; neighbours 6 O at 2.38–2.64 Å
Na ×2 at 0.0900 0.8409 0.2516; neighbours 6 O at 2.35–2.53 Å
Na ×2 at 0.0954 0.4413 0.1739; neighbours 7 O at 2.33–3.00 Å
V ×1 at 0.0000 0.0000 0.0000; neighbours 6 O at 1.99–2.03 Å
V ×1 at 0.5000 0.0000 0.5000; neighbours 6 O at 2.00 Å
V ×1 at 0.5000 0.0000 0.0000; neighbours 6 O at 2.12 Å
V ×1 at 0.5000 0.5000 0.5000; neighbours 6 O at 2.12 Å
As ×2 at 0.1261 0.3754 0.7498; neighbours 4 O at 1.68 Å
C ×2 at 0.3520 0.7834 0.5704; neighbours 3 O at 1.27–1.30 Å
C ×2 at 0.7107 0.1471 0.9197; neighbours 3 O at 1.27–1.30 Å
C ×2 at 0.7146 0.7825 0.9301; neighbours 3 O at 1.27–1.30 Å
C ×2 at 0.7269 0.7921 0.5791; neighbours 3 O at 1.26–1.30 Å
O ×2 at 0.4001 0.3599 0.2060; neighbours 1 C at 1.28 Å, 1 V at 2.12 Å, 3 Na at 2.31–3.00 Å
O ×2 at 0.6544 0.1963 0.2936; neighbours 1 C at 1.28 Å, 1 V at 2.13 Å, 3 Na at 2.31–3.02 Å
O ×2 at 0.3573 0.9059 0.5508; neighbours 1 C at 1.30 Å, 1 V at 2.01 Å, 2 Na at 2.32–2.52 Å
O ×2 at 0.6025 0.1616 0.9577; neighbours 1 C at 1.27 Å, 1 V at 2.13 Å, 2 Na at 2.46–3.01 Å
O ×2 at 0.3498 0.6467 0.4531; neighbours 1 C at 1.27 Å, 1 V at 2.12 Å, 1 Na at 2.33 Å
O ×2 at 0.1007 0.4308 0.9256; neighbours 1 As at 1.69 Å, 4 Na at 2.37–2.58 Å
O ×2 at 0.6947 0.8968 0.0472; neighbours 1 C at 1.27 Å, 1 V at 2.12 Å, 1 Na at 2.33 Å
O ×2 at 0.0062 0.1746 0.5732; neighbours 1 As at 1.69 Å, 4 Na at 2.37–2.58 Å
O ×2 at 0.0672 0.4964 0.6684; neighbours 1 As at 1.68 Å, 4 Na at 2.38–2.61 Å
O ×2 at 0.6850 0.1522 0.7785; neighbours 1 C at 1.30 Å, 1 V at 2.01 Å, 2 Na at 2.35–2.64 Å
O ×2 at 0.8496 0.1354 0.0236; neighbours 1 C at 1.28 Å, 1 V at 2.03 Å, 2 Na at 2.39–2.95 Å
O ×2 at 0.3291 0.3987 0.8328; neighbours 1 As at 1.68 Å, 4 Na at 2.38–2.60 Å
O ×2 at 0.6145 0.8312 0.4770; neighbours 1 C at 1.29 Å, 1 V at 2.00 Å, 2 Na at 2.41–2.89 Å
O ×2 at 0.8579 0.8081 0.9506; neighbours 1 C at 1.30 Å, 1 V at 1.99 Å, 2 Na at 2.33–2.53 Å
O ×2 at 0.6994 0.6453 0.5374; neighbours 1 C at 1.26 Å, 1 V at 2.13 Å, 1 Na at 2.47 Å
O ×2 at 0.1258 0.0954 0.2787; neighbours 1 C at 1.30 Å, 1 V at 2.01 Å, 2 Na at 2.36–2.64 Å
Volume 332.6 Å³ per formula unit, formation energy -1.932 eV/atom

### ZnCu2P2O8
Space group C2/c (No. 15), 104 atoms in the conventional cell
Cell: a = 15.817 Å, b = 4.807 Å, c = 16.334 Å, β = 117.15 °
Zn ×8 at 0.2645 0.4165 0.8406; neighbours 5 O at 2.05–2.15 Å
Cu ×8 at 0.6207 0.9547 0.9588; neighbours 5 O at 1.90–2.22 Å
Cu ×4 at 0.5000 0.5000 0.0000; neighbours 6 O at 1.93–2.37 Å
Cu ×4 at 0.0000 0.7783 0.2500; neighbours 4 O at 1.86–2.05 Å
P ×8 at 0.4052 0.9687 0.8678; neighbours 4 O at 1.53–1.55 Å
P ×8 at 0.3329 0.4454 0.6133; neighbours 4 O at 1.51–1.55 Å
O ×8 at 0.1129 0.8261 0.1063; neighbours 1 P at 1.54 Å, 1 Cu at 2.02 Å, 1 Zn at 2.12 Å
O ×8 at 0.2638 0.0954 0.9317; neighbours 1 P at 1.54 Å, 1 Cu at 1.90 Å, 1 Zn at 2.15 Å
O ×8 at 0.3926 0.4989 0.5643; neighbours 1 P at 1.51 Å, 2 Cu at 2.22–2.37 Å
O ×8 at 0.0696 0.3409 0.0477; neighbours 1 P at 1.55 Å, 2 Cu at 1.93–2.03 Å
O ×8 at 0.3783 0.5759 0.7101; neighbours 1 P at 1.54 Å, 1 Cu at 1.86 Å
O ×8 at 0.8180 0.3728 0.1130; neighbours 1 P at 1.55 Å, 1 Cu at 2.01 Å, 1 Zn at 2.05 Å
O ×8 at 0.0070 0.5344 0.1503; neighbours 1 P at 1.55 Å, 2 Cu at 1.99–2.05 Å
O ×8 at 0.3157 0.9155 0.2876; neighbours 1 P at 1.53 Å, 2 Zn at 2.05–2.14 Å
Volume 138.1 Å³ per formula unit, formation energy -1.941 eV/atom

### Np3SeO13
Space group P2_1/c (No. 14), 68 atoms in the conventional cell
Cell: a = 6.694 Å, b = 15.638 Å, c = 11.825 Å, β = 114.85 °
Np ×4 at 0.5245 0.6595 0.3155; neighbours 6 O at 1.79–2.39 Å
Np ×4 at 0.5166 0.4143 0.1843; neighbours 6 O at 1.82–2.24 Å
Np ×4 at 0.8957 0.8811 0.1383; neighbours 7 O at 1.74–2.47 Å
Se ×4 at 0.6743 0.2013 0.9686; neighbours 3 O at 1.65–1.76 Å
O ×4 at 0.3497 0.4437 0.0232; neighbours 1 Np at 1.82 Å
O ×4 at 0.4898 0.1329 0.9892; neighbours 1 Se at 1.73 Å, 2 Np at 2.39 Å
O ×4 at 0.7220 0.9006 0.2728; neighbours 2 Np at 1.88–2.35 Å
O ×4 at 0.5125 0.2757 0.1351; neighbours 2 Np at 1.96–2.24 Å
O ×4 at 0.5682 0.9541 0.7650; neighbours 2 Np at 1.94–2.23 Å
O ×4 at 0.5065 0.2304 0.3669; neighbours 1 Se at 1.65 Å, 1 Np at 2.36 Å
O ×4 at 0.9315 0.7748 0.1860; neighbours 1 Np at 1.74 Å
O ×4 at 0.7670 0.1457 0.2617; neighbours 1 Np at 1.79 Å
O ×4 at 0.7449 0.3672 0.3727; neighbours 1 Se at 1.76 Å, 2 Np at 2.23–2.47 Å
O ×4 at 0.7927 0.4211 0.1799; neighbours 2 Np at 1.87–2.37 Å
O ×4 at 0.1375 0.0122 0.9096; neighbours 1 Np at 1.75 Å
O ×4 at 0.1778 0.1626 0.0716; neighbours 2 Np at 1.88–2.42 Å
O ×4 at 0.9227 0.3829 0.9971
Volume 280.8 Å³ per formula unit, formation energy -1.961 eV/atom

### Li4Co3Cr3Nb2O16
Space group Cm (No. 8), 56 atoms in the conventional cell
Cell: a = 9.955 Å, b = 5.757 Å, c = 9.370 Å, β = 90.68 °
Li ×2 at 0.1704 0.5000 0.1020; neighbours 4 O at 1.91–1.98 Å
Li ×2 at 0.4934 0.5000 0.0072; neighbours 4 O at 1.73–1.94 Å
Li ×2 at 0.4943 0.5000 0.5045; neighbours 4 O at 1.74–1.92 Å
Li ×2 at 0.8366 0.5000 0.5977; neighbours 4 O at 1.89–1.95 Å
Nb ×2 at 0.1676 0.5000 0.5046; neighbours 6 O at 1.92–2.08 Å
Nb ×2 at 0.8348 0.5000 0.0082; neighbours 6 O at 1.92–2.08 Å
Cr ×2 at 0.6698 0.5000 0.2841; neighbours 6 O at 1.93–2.03 Å
Cr ×4 at 0.0852 0.2555 0.7840; neighbours 6 O at 1.93–2.04 Å
Co ×4 at 0.9147 0.2546 0.2850; neighbours 6 O at 1.89–1.99 Å
Co ×2 at 0.3300 0.5000 0.7847; neighbours 6 O at 1.88–1.99 Å
O ×2 at 0.0188 0.5000 0.6569; neighbours 1 Li at 1.89 Å, 2 Cr at 1.95 Å, 1 Nb at 2.07 Å
O ×2 at 0.1705 0.5000 0.8934; neighbours 1 Co at 1.90 Å, 2 Cr at 1.93 Å, 1 Li at 1.95 Å
O ×2 at 0.4960 0.5000 0.6900; neighbours 1 Li at 1.74 Å, 1 Co at 1.88 Å, 2 Cr at 1.93 Å
O ×2 at 0.4952 0.5000 0.1919; neighbours 1 Li at 1.73 Å, 2 Co at 1.89 Å, 1 Cr at 1.93 Å
O ×2 at 0.6641 0.5000 0.9104; neighbours 1 Nb at 1.92 Å, 1 Li at 1.94 Å, 2 Cr at 2.04 Å
O ×2 at 0.3334 0.5000 0.3981; neighbours 1 Li at 1.88 Å, 1 Nb at 1.94 Å, 2 Co at 1.99 Å
O ×2 at 0.8374 0.5000 0.3897; neighbours 2 Co at 1.89 Å, 1 Cr at 1.93 Å, 1 Li at 1.95 Å
O ×2 at 0.9819 0.5000 0.1674; neighbours 2 Co at 1.92 Å, 1 Li at 1.98 Å, 1 Nb at 2.08 Å
O ×4 at 0.0810 0.2480 0.4052; neighbours 1 Li at 1.92 Å, 1 Nb at 1.92 Å, 1 Co at 1.99 Å, 1 Cr at 2.03 Å
O ×4 at 0.2443 0.2795 0.6615; neighbours 1 Co at 1.91 Å, 1 Li at 1.95 Å, 1 Cr at 1.97 Å, 1 Nb at 2.08 Å
O ×4 at 0.7621 0.2756 0.1618; neighbours 1 Co at 1.90 Å, 1 Li at 1.91 Å, 1 Cr at 1.96 Å, 1 Nb at 2.07 Å
O ×4 at 0.9154 0.2482 0.9033; neighbours 1 Li at 1.89 Å, 1 Nb at 1.93 Å, 1 Co at 1.99 Å, 1 Cr at 2.04 Å
Volume 268.5 Å³ per formula unit, formation energy -2.221 eV/atom